# Crystal structures (calculated, machine-learned potential, ±0.7 kcal/mol per atom)

### Sr2FeZrO6
Space group Fm-3m (No. 225), 40 atoms in the conventional cell
Cell: a = 7.861 Å
Sr ×8 at 0.7500 0.2500 0.2500
Zr ×4 at 0.0000 0.5000 0.5000
Fe ×4 at 0.5000 0.0000 0.0000
O ×24 at 0.7390 0.5000 0.5000
Volume 121.4 Å³ per formula unit, formation energy -669 kcal/mol

### FeTaO4
Space group C2/m (No. 12), 24 atoms in the conventional cell
Cell: a = 12.497 Å, b = 3.833 Å, c = 6.629 Å, β = 107.49 °
Ta ×4 at 0.3960 0.5000 0.2766
Fe ×4 at 0.3022 0.5000 0.6919
O ×4 at 0.4449 0.5000 0.6314
O ×4 at 0.3623 0.5000 0.9908
O ×4 at 0.1338 0.5000 0.6981
O ×4 at 0.2431 0.5000 0.3519
Volume 75.7 Å³ per formula unit, formation energy -346 kcal/mol

### FeTaO4
Space group Cmmm (No. 65), 12 atoms in the conventional cell
Cell: a = 6.500 Å, b = 6.659 Å, c = 3.048 Å
Ta ×2 at 0.5000 0.0000 0.0000
Fe ×2 at 0.0000 0.0000 0.5000
O ×4 at 0.0000 0.3072 0.5000
O ×4 at 0.8015 0.0000 0.0000
Volume 66.0 Å³ per formula unit, formation energy -345 kcal/mol

### FeTa2O6
Space group P4_2/mnm (No. 136), 18 atoms in the conventional cell
Cell: a = 4.750 Å, c = 9.152 Å
Ta ×4 at 0.0000 0.0000 0.6694
Fe ×2 at 0.5000 0.5000 0.5000
O ×4 at 0.6888 0.6888 0.0000
O ×8 at 0.7060 0.7060 0.6786
Volume 103.3 Å³ per formula unit, formation energy -572 kcal/mol

### FeTaO4
Space group Pbcn (No. 60), 24 atoms in the conventional cell
Cell: a = 4.500 Å, b = 11.678 Å, c = 4.880 Å
Ta ×4 at 0.5000 0.6714 0.2500
Fe ×4 at 0.0000 0.5672 0.7500
O ×8 at 0.7306 0.8078 0.0731
O ×8 at 0.7449 0.9388 0.5849
Volume 64.1 Å³ per formula unit, formation energy -346 kcal/mol

### Fe4Ta2O9
Space group Cc (No. 9), 60 atoms in the conventional cell
Cell: a = 8.984 Å, b = 5.200 Å, c = 14.204 Å, β = 90.14 °
Ta ×4 at 0.5038 0.5103 0.6434
Ta ×4 at 0.4974 0.5178 0.3567
Fe ×4 at 0.3323 0.0166 0.5141
Fe ×4 at 0.6638 0.0116 0.4858
Fe ×4 at 0.3347 0.9961 0.8094
Fe ×4 at 0.6663 0.0044 0.1904
O ×4 at 0.8289 0.8677 0.5880
O ×4 at 0.6663 0.6675 0.4157
O ×4 at 0.6600 0.3282 0.5816
O ×4 at 0.3408 0.3038 0.9157
O ×4 at 0.5110 0.8361 0.5852
O ×4 at 0.4812 0.8149 0.9138
O ×4 at 0.8620 0.1343 0.7505
O ×4 at 0.1472 0.8659 0.2521
O ×4 at 0.5047 0.2084 0.7475
Volume 165.9 Å³ per formula unit, formation energy -766 kcal/mol

### FeTa2O6
Space group P2 (No. 3), 54 atoms in the conventional cell
Cell: a = 4.747 Å, b = 9.191 Å, c = 14.219 Å, β = 90.02 °
Ta ×1 at 0.5000 0.6724 0.5000
Ta ×2 at 0.4979 0.9971 0.8336
Ta ×2 at 0.9917 0.4960 0.6685
Ta ×1 at 0.0000 0.4991 0.0000
Ta ×2 at 0.0068 0.8456 0.6657
Ta ×1 at 0.0000 0.8349 0.0000
Ta ×2 at 0.4946 0.3358 0.8339
Ta ×1 at 0.5000 0.3154 0.5000
Fe ×1 at 0.5000 0.0026 0.5000
Fe ×2 at 0.5077 0.6659 0.8314
Fe ×2 at 0.0085 0.1675 0.6642
Fe ×1 at 0.0000 0.1661 0.0000
O ×2 at 0.3105 0.1664 0.7703
O ×2 at 0.3102 0.1660 0.1046
O ×2 at 0.2973 0.1807 0.4309
O ×2 at 0.2960 0.8429 0.7658
O ×2 at 0.2920 0.8463 0.0984
O ×2 at 0.2935 0.8150 0.4312
O ×2 at 0.2955 0.4877 0.7646
O ×2 at 0.2930 0.4859 0.0979
O ×2 at 0.3034 0.5048 0.4346
O ×2 at 0.1987 0.9844 0.5967
O ×2 at 0.2063 0.9876 0.9315
O ×2 at 0.2108 0.9877 0.2668
O ×2 at 0.2031 0.6662 0.6020
O ×2 at 0.2056 0.3534 0.5964
O ×2 at 0.1911 0.6663 0.9375
O ×2 at 0.1766 0.6643 0.2693
O ×2 at 0.2055 0.3447 0.9316
O ×2 at 0.2073 0.3464 0.2656
Volume 103.4 Å³ per formula unit, formation energy -571 kcal/mol

### Zn2FeTa2O8
Space group C2/c (No. 15), 52 atoms in the conventional cell
Cell: a = 19.047 Å, b = 5.879 Å, c = 5.212 Å, β = 90.09 °
Ta ×8 at 0.8845 0.1595 0.2399
Zn ×8 at 0.7197 0.1541 0.2641
Fe ×4 at 0.5000 0.1472 0.2500
O ×8 at 0.9304 0.1133 0.5746
O ×8 at 0.9403 0.3762 0.0930
O ×8 at 0.8203 0.1002 0.9404
O ×8 at 0.8067 0.6459 0.8663
Volume 145.9 Å³ per formula unit, formation energy -739 kcal/mol